## Crystal structures (calculated, ±1.2 kcal/mol per atom)

MgCoMnO4
Space group P1 (No. 1), 7 atoms in the conventional cell
Cell: a = 2.875 Å, b = 5.121 Å, c = 5.155 Å, α = 73.75 °, β = 88.38 °, γ = 87.70 °
Mg ×1 at 0.4691 0.2993 0.2906; neighbours 4 O at 1.94–1.96 Å
Mn ×1 at 0.5082 0.9683 0.9671; neighbours 6 O at 1.88–1.99 Å
Co ×1 at 0.9655 0.5819 0.5861; neighbours 5 O at 1.95–2.13 Å
O ×1 at 0.5061 0.6818 0.2870; neighbours 1 Mn at 1.88 Å, 1 Mg at 1.96 Å, 2 Co at 2.00–2.13 Å
O ×1 at 0.0276 0.8152 0.8223; neighbours 2 Mn at 1.89 Å, 1 Co at 1.95 Å
O ×1 at 0.9889 0.1407 0.1301; neighbours 2 Mg at 1.94 Å, 2 Mn at 1.99 Å
O ×1 at 0.4977 0.2840 0.6742; neighbours 1 Mn at 1.88 Å, 1 Mg at 1.96 Å, 2 Co at 2.02–2.08 Å
Volume 72.8 Å³ per formula unit, formation energy −297 kcal/mol

MgCoMnO4
Space group P-1 (No. 2), 7 atoms in the conventional cell
Cell: a = 2.919 Å, b = 4.906 Å, c = 5.024 Å, α = 105.77 °, β = 91.41 °, γ = 93.75 °
Mg ×1 at 0.5000 0.5000 0.0000; neighbours 6 O at 2.08–2.09 Å
Mn ×1 at 0.5000 0.0000 0.5000; neighbours 6 O at 1.92–2.26 Å
Co ×1 at 0.0000 0.5000 0.5000; neighbours 6 O at 1.90–1.93 Å
O ×2 at 0.9584 0.2613 0.7416; neighbours 1 Co at 1.90 Å, 2 Mn at 1.94–2.26 Å, 2 Mg at 2.08–2.09 Å
O ×2 at 0.5292 0.7186 0.6993; neighbours 2 Co at 1.91 Å, 1 Mn at 1.92 Å, 1 Mg at 2.08 Å
Volume 69.0 Å³ per formula unit, formation energy −334 kcal/mol

MgCoMnO4
Space group P2/m (No. 10), 7 atoms in the conventional cell
Cell: a = 5.126 Å, b = 2.898 Å, c = 5.131 Å, β = 108.90 °
Mg ×1 at 0.0000 0.0000 0.0000; neighbours 6 O at 2.07–2.09 Å
Mn ×1 at 0.0000 0.5000 0.5000; neighbours 6 O at 1.90–1.92 Å
Co ×1 at 0.5000 0.0000 0.5000; neighbours 6 O at 2.10 Å
O ×2 at 0.2092 0.0000 0.7111; neighbours 2 Mn at 1.92 Å, 1 Mg at 2.09 Å, 1 Co at 2.11 Å
O ×2 at 0.7768 0.5000 0.7312; neighbours 1 Mn at 1.90 Å, 2 Mg at 2.07 Å, 2 Co at 2.10 Å
Volume 72.1 Å³ per formula unit, formation energy −333 kcal/mol

MgCo3MnO8
Space group R3m (No. 160), 39 atoms in the conventional cell
Cell: a = 5.687 Å, c = 13.864 Å
Mg ×3 at 0.0000 0.0000 0.9135; neighbours 4 O at 1.92 Å
Mn ×3 at 0.0000 0.0000 0.5346; neighbours 6 O at 1.87–1.93 Å
Co ×9 at 0.6703 0.8352 0.3718; neighbours 6 O at 1.86–1.92 Å
O ×9 at 0.1487 0.8513 0.6254; neighbours 2 Co at 1.92 Å, 1 Mg at 1.92 Å, 1 Mn at 1.93 Å
O ×3 at 0.0000 0.0000 0.3066; neighbours 3 Co at 1.86 Å
O ×9 at 0.8521 0.7041 0.4497; neighbours 1 Mn at 1.87 Å, 2 Co at 1.89 Å
O ×3 at 0.0000 0.0000 0.7738; neighbours 3 Co at 1.91 Å, 1 Mg at 1.94 Å
Volume 129.4 Å³ per formula unit, formation energy −488 kcal/mol
Same arrangement of atoms: MgCo3NiO8

Mg14MoCo
Space group P-6m2 (No. 187), 16 atoms in the conventional cell
Cell: a = 6.185 Å, c = 9.810 Å
Mg ×3 at 0.6664 0.8332 0.0000; neighbours 10 Mg at 3.05–3.10 Å, 2 Co at 3.09 Å
Mg ×3 at 0.6705 0.8352 0.5000; neighbours 10 Mg at 3.03–3.13 Å, 2 Mo at 3.09 Å
Mg ×6 at 0.8237 0.1763 0.2480; neighbours 10 Mg at 2.91–3.27 Å, 1 Co at 2.96 Å, 1 Mo at 2.99 Å
Mg ×2 at 0.3333 0.6667 0.2522; neighbours 12 Mg at 3.03–3.09 Å
Co ×1 at 0.6667 0.3333 0.0000; neighbours 12 Mg at 2.96–3.09 Å
Mo ×1 at 0.6667 0.3333 0.5000; neighbours 12 Mg at 2.99–3.09 Å
Volume 325.0 Å³ per formula unit, formation energy 61 kcal/mol
Same arrangement of atoms: Mg14CrZn, Mg14CeCr, Mg14CdAl, Mg14WSn

Mg6MoCo
Space group Pm (No. 6), 8 atoms in the conventional cell
Cell: a = 5.908 Å, b = 4.348 Å, c = 6.279 Å, β = 112.69 °
Mg ×1 at 0.9468 0.0000 0.6453; neighbours 9 Mg at 2.93–3.15 Å, 2 Mo at 2.94–2.99 Å, 1 Co at 3.04 Å
Mg ×1 at 0.6806 0.0000 0.1173; neighbours 2 Co at 2.84–3.10 Å, 9 Mg at 2.89–3.16 Å, 1 Mo at 3.02 Å
Mg ×1 at 0.3001 0.5000 0.8767; neighbours 8 Mg at 2.89–3.07 Å, 2 Co at 2.98 Å, 2 Mo at 3.05 Å
Mg ×1 at 0.0854 0.5000 0.3603; neighbours 2 Co at 2.76 Å, 8 Mg at 2.76–3.16 Å, 2 Mo at 2.94 Å
Mg ×1 at 0.5575 0.5000 0.3724; neighbours 8 Mg at 2.76–3.15 Å, 2 Mo at 2.87 Å, 2 Co at 2.89 Å
Mg ×1 at 0.7836 0.5000 0.8641; neighbours 8 Mg at 2.85–3.02 Å, 2 Mo at 3.05 Å, 2 Co at 3.36 Å
Co ×1 at 0.2227 0.0000 0.1667; neighbours 1 Mo at 2.50 Å, 11 Mg at 2.76–3.36 Å
Mo ×1 at 0.4232 0.0000 0.5972; neighbours 1 Co at 2.50 Å, 11 Mg at 2.87–3.05 Å
Volume 148.8 Å³ per formula unit, formation energy 48 kcal/mol

NaMgCo2Mo2O10
Space group P1 (No. 1), 16 atoms in the conventional cell
Cell: a = 5.827 Å, b = 5.897 Å, c = 7.599 Å, α = 96.04 °, β = 109.19 °, γ = 115.90 °
Na ×1 at 0.9590 0.0131 0.9778; neighbours 7 O at 2.31–3.02 Å
Mg ×1 at 0.3754 0.9453 0.3237; neighbours 5 O at 1.90–2.15 Å
Co ×1 at 0.0082 0.9840 0.5231; neighbours 5 O at 1.77–2.37 Å
Co ×1 at 0.5035 0.4992 0.5031; neighbours 6 O at 1.96–2.22 Å
Mo ×1 at 0.2076 0.5886 0.7987; neighbours 4 O at 1.75–1.81 Å
Mo ×1 at 0.7903 0.4082 0.1916; neighbours 4 O at 1.71–1.81 Å
O ×1 at 0.3560 0.1501 0.5428; neighbours 2 Co at 1.77–1.96 Å, 1 Mg at 2.02 Å
O ×1 at 0.6323 0.8268 0.4299; neighbours 2 Co at 1.80–1.96 Å, 1 Mg at 1.90 Å
O ×1 at 0.0668 0.2457 0.7629; neighbours 1 Mo at 1.77 Å, 1 Co at 2.09 Å, 1 Na at 2.31 Å
O ×1 at 0.5121 0.6922 0.7572; neighbours 1 Mo at 1.76 Å, 1 Co at 2.11 Å, 1 Na at 2.31 Å
O ×1 at 0.9478 0.7563 0.2211; neighbours 1 Mo at 1.80 Å, 1 Mg at 2.04 Å, 1 Co at 2.37 Å, 1 Na at 2.51 Å
O ×1 at 0.4798 0.2771 0.2403; neighbours 1 Mo at 1.81 Å, 1 Mg at 2.02 Å, 1 Co at 2.20 Å, 1 Na at 2.62 Å
O ×1 at 0.2913 0.7472 0.0367; neighbours 1 Mo at 1.75 Å, 1 Mg at 2.15 Å, 1 Na at 2.94 Å
O ×1 at 0.7017 0.2454 0.9593; neighbours 1 Mo at 1.71 Å, 1 Na at 2.42 Å
O ×1 at 0.9649 0.6657 0.6340; neighbours 1 Mo at 1.81 Å, 2 Co at 2.09–2.22 Å
O ×1 at 0.0469 0.3509 0.3476; neighbours 1 Mo at 1.77 Å, 1 Co at 2.22 Å, 1 Na at 3.02 Å
Volume 212.1 Å³ per formula unit, formation energy −695 kcal/mol

MgCoMo2O7
Space group P2_1/c (No. 14), 88 atoms in the conventional cell
Cell: a = 6.910 Å, b = 14.234 Å, c = 11.179 Å, β = 102.82 °
Mg ×4 at 0.5001 0.4872 0.2488; neighbours 5 O at 1.98–2.15 Å
Mg ×4 at 0.8186 0.8750 0.4479; neighbours 6 O at 2.09–2.23 Å
Co ×4 at 0.1512 0.6087 0.5832; neighbours 5 O at 1.93–2.18 Å
Co ×4 at 0.4729 0.7439 0.7327; neighbours 5 O at 1.93–2.27 Å
Mo ×4 at 0.3218 0.8868 0.4627; neighbours 4 O at 1.73–1.83 Å
Mo ×4 at 0.9569 0.0398 0.2212; neighbours 5 O at 1.87–2.25 Å, 1 Mo at 2.54 Å
Mo ×4 at 0.0054 0.7170 0.2635; neighbours 5 O at 1.77–2.25 Å, 1 Mo at 2.54 Å
Mo ×4 at 0.3577 0.1296 0.9919; neighbours 4 O at 1.73–1.81 Å
O ×4 at 0.2905 0.0061 0.4784; neighbours 1 Mo at 1.73 Å, 1 Mg at 2.09 Å
O ×4 at 0.4952 0.8672 0.3634; neighbours 1 Mo at 1.83 Å, 2 Mg at 2.12–2.23 Å, 1 Co at 2.14 Å
O ×4 at 0.4370 0.8473 0.6091; neighbours 1 Mo at 1.75 Å, 1 Co at 2.00 Å
O ×4 at 0.2657 0.2579 0.4944; neighbours 1 Mo at 1.73 Å, 1 Mg at 2.12 Å
O ×4 at 0.4931 0.3967 0.6420; neighbours 1 Mo at 1.77 Å, 1 Mg at 2.05 Å
O ×4 at 0.5279 0.3828 0.3908; neighbours 1 Mo at 1.81 Å, 1 Mg at 2.15 Å, 2 Co at 2.18–2.27 Å
O ×4 at 0.7974 0.4855 0.2836; neighbours 1 Mo at 1.88 Å, 1 Co at 1.98 Å, 1 Mg at 2.00 Å
O ×4 at 0.2086 0.4708 0.2004; neighbours 1 Mo at 1.87 Å, 2 Mg at 1.98–2.12 Å
O ×4 at 0.1483 0.4476 0.4438; neighbours 2 Mo at 1.80–2.25 Å, 1 Co at 2.18 Å
O ×4 at 0.9629 0.8766 0.6330; neighbours 2 Mo at 1.95–2.00 Å, 1 Mg at 2.09 Å
O ×4 at 0.1813 0.7187 0.6873; neighbours 1 Mo at 1.87 Å, 2 Co at 1.93–2.00 Å
O ×4 at 0.0867 0.6711 0.9077; neighbours 2 Mo at 1.80–2.25 Å, 1 Mg at 2.11 Å
O ×4 at 0.7594 0.7494 0.7640; neighbours 1 Mo at 1.77 Å, 1 Co at 1.93 Å
O ×4 at 0.1099 0.8646 0.9049; neighbours 2 Mo at 1.94–1.97 Å, 1 Co at 1.99 Å
Volume 134.0 Å³ per formula unit, formation energy −492 kcal/mol